Relaxed crystal structures (calculated, from a machine-learned potential, ±0.05 eV per atom)

CsDyZnTe3
Space group Cmcm (No. 63), 24 atoms in the conventional cell
Cell: a = 4.376 Å, b = 16.622 Å, c = 11.570 Å
Cs ×4 at 0.5000 0.2451 0.2500; neighbours 8 Te at 3.78–4.08 Å, 2 Zn at 4.20 Å, 2 Cs at 4.38 Å, 2 Dy at 5.13 Å
Dy ×4 at 0.0000 0.0000 0.5000; neighbours 6 Te at 3.06 Å, 4 Zn at 3.69 Å, 2 Dy at 4.38 Å, 2 Cs at 5.13 Å
Zn ×4 at 0.0000 0.4605 0.2500; neighbours 4 Te at 2.64–2.74 Å, 4 Dy at 3.69 Å, 2 Cs at 4.20 Å
Te ×8 at 0.0000 0.3769 0.4440; neighbours 1 Zn at 2.64 Å, 2 Dy at 3.07 Å, 3 Cs at 3.82–4.08 Å
Te ×4 at 0.0000 0.0594 0.2500; neighbours 2 Zn at 2.74 Å, 2 Dy at 3.06 Å, 2 Cs at 3.78 Å
Volume 210.4 Å³ per formula unit, formation energy -7.95 eV per formula unit

---

Mn3As2
Space group Cmc2_1 (No. 36), 40 atoms in the conventional cell
Cell: a = 3.732 Å, b = 13.492 Å, c = 13.044 Å
Mn ×4 at 0.5000 0.1694 0.1022; neighbours 6 As at 2.61–2.72 Å, 8 Mn at 2.92–3.74 Å
Mn ×4 at 0.0000 0.0543 0.8754; neighbours 5 As at 2.62–2.77 Å, 9 Mn at 2.94–3.73 Å
Mn ×4 at 0.0000 0.4652 0.1970; neighbours 5 As at 2.54–2.63 Å, 9 Mn at 2.87–3.73 Å
Mn ×4 at 0.5000 0.2263 0.8214; neighbours 5 As at 2.58–2.65 Å, 11 Mn at 2.90–3.74 Å
Mn ×4 at 0.5000 0.3681 0.0130; neighbours 5 As at 2.50–2.67 Å, 9 Mn at 2.79–3.73 Å
Mn ×4 at 0.5000 0.1125 0.3558; neighbours 4 As at 2.47–2.52 Å, 10 Mn at 2.79–3.73 Å
As ×4 at 0.5000 0.2662 0.4658; neighbours 8 Mn at 2.52–2.72 Å
As ×4 at 0.5000 0.4020 0.7328; neighbours 8 Mn at 2.47–2.77 Å
As ×4 at 0.5000 0.3379 0.2020; neighbours 7 Mn at 2.50–2.69 Å
As ×4 at 0.5000 0.0006 0.0044; neighbours 7 Mn at 2.47–2.62 Å
Volume 82.1 Å³ per formula unit, formation energy -1.48 eV per formula unit

---

Li8TiO6
Space group P6_3cm (No. 185), 30 atoms in the conventional cell
Cell: a = 5.514 Å, c = 10.691 Å
Li ×6 at 0.6848 0.6848 0.2678; neighbours 4 O at 1.94–2.04 Å
Li ×6 at 0.5987 0.5987 0.6283; neighbours 4 O at 1.92–2.25 Å
Li ×4 at 0.6667 0.3333 0.9062; neighbours 4 O at 1.95–2.04 Å
Ti ×2 at 0.0000 0.0000 0.4967; neighbours 4 O at 1.80–1.84 Å
O ×6 at 0.6860 0.6860 0.4495; neighbours 1 Ti at 1.80 Å, 4 Li at 1.94–1.97 Å
O ×4 at 0.6667 0.3333 0.7157; neighbours 7 Li at 1.92–2.04 Å
O ×2 at 0.0000 0.0000 0.6686; neighbours 1 Ti at 1.84 Å, 6 Li at 2.04–2.25 Å
Volume 140.7 Å³ per formula unit, formation energy -35.85 eV per formula unit
Same arrangement of atoms: Li8CrO6, Li8HfO6, Li8TiS6, Li8MnO6

---

Tm4Ni2InGe4
Space group C2/m (No. 12), 22 atoms in the conventional cell
Cell: a = 15.164 Å, b = 4.151 Å, c = 6.941 Å, β = 108.58 °
Tm ×4 at 0.6554 0.0000 0.4379; neighbours 5 Ge at 2.85–2.96 Å, 3 Ni at 3.00–3.35 Å, 2 In at 3.27 Å, 7 Tm at 3.42–4.15 Å
Tm ×4 at 0.5898 0.0000 0.8877; neighbours 7 Ge at 2.91–3.34 Å, 3 Ni at 2.93–2.98 Å, 2 In at 3.33 Å, 6 Tm at 3.54–4.15 Å
In ×2 at 0.0000 0.0000 0.5000; neighbours 4 Ge at 2.84–3.00 Å, 8 Tm at 3.27–3.33 Å
Ni ×4 at 0.7807 0.0000 0.8716; neighbours 4 Ge at 2.39–2.50 Å, 6 Tm at 2.93–3.35 Å, 2 Ni at 3.07 Å
Ge ×4 at 0.9331 0.0000 0.8382; neighbours 1 Ni at 2.39 Å, 1 Ge at 2.50 Å, 1 In at 2.84 Å, 6 Tm at 2.85–3.09 Å
Ge ×4 at 0.7995 0.0000 0.2424; neighbours 3 Ni at 2.41–2.50 Å, 6 Tm at 2.92–3.34 Å, 1 In at 3.00 Å
Volume 207.1 Å³ per formula unit, formation energy -9.62 eV per formula unit

---

HgBi3
Space group Pm-3m (No. 221), 4 atoms in the conventional cell
Cell: a = 4.883 Å
Hg ×1 at 0.0000 0.0000 0.0000; neighbours 12 Bi at 3.45 Å
Bi ×3 at 0.0000 0.5000 0.5000; neighbours 8 Bi at 3.45 Å, 4 Hg at 3.45 Å
Volume 116.4 Å³ per formula unit, formation energy 0.47 eV per formula unit
Same arrangement of atoms: Sn3Sb, Sr3Eu, Zr3Cd, MnCd3

---

NaSrTbMnO6
Space group F-43m (No. 216), 40 atoms in the conventional cell
Cell: a = 7.912 Å
Na ×4 at 0.7500 0.7500 0.7500; neighbours 12 O at 2.80 Å
Sr ×4 at 0.2500 0.7500 0.7500; neighbours 12 O at 2.80 Å
Tb ×4 at 0.5000 0.0000 0.0000; neighbours 6 O at 2.09 Å
Mn ×4 at 0.5000 0.5000 0.0000; neighbours 6 O at 1.87 Å
O ×24 at 0.2359 0.0000 0.0000; neighbours 1 Mn at 1.87 Å, 1 Tb at 2.09 Å, 2 Sr at 2.80 Å, 2 Na at 2.80 Å
Volume 123.8 Å³ per formula unit, formation energy -24.15 eV per formula unit
Same arrangement of atoms: SrLaFeTiO6, SrCaYNbO6, EuHfZrSnO6, KNiLaTbO6